## Th sulfides (calculated, ±0.04 eV per atom of the compound)

compound	S per Th	formation energy per Th (eV)	formation energy per S (eV)
ThS	1.00	-4.07	-4.07
Th2S3	1.50	-5.59	-3.73
ThS2	2.00	-6.92	-3.46
Th2S5	2.50	-7.03	-2.81

2 ThS + S -> Th2S3: -3.04 ± 0.4 eV, or -3.04 per S
Th2S3 + S -> 2 ThS2: -2.65 ± 0.5 eV, or -2.65 per S
2 ThS2 + S → Th2S5: -0.24 ± 0.6 eV, or -0.24 per S


## Th hydrides (±1.5 kcal/mol per atom of the compound)

compound: ThH2, ThH3
H per Th: 2.00, 3.00
formation energy per Th (kcal/mol): -38, -42
formation energy per H (kcal/mol): -19, -14

2 ThH2 + H2 → 2 ThH3: -8 ± 10 kcal/mol, or -4 per H


## Th tellurides (±0.9 kcal/mol per atom of the compound)

compound: ThTe, ThTe3
Te per Th: 1.00, 3.00
formation energy per Th (kcal/mol): -62, -105
formation energy per Te (kcal/mol): -62, -35

ThTe + 2 Te -> ThTe3: -43 ± 4 kcal/mol, or -22 per Te


## Th iodides

ThI2: I per Th 2.00; formation energy per Th -87 kcal/mol; formation energy per I -43 kcal/mol. ThI3: I per Th 3.00; formation energy per Th -126 kcal/mol; formation energy per I -42 kcal/mol. ThI4: I per Th 4.00; formation energy per Th -160 kcal/mol; formation energy per I -40 kcal/mol.

2 ThI2 + I2 → 2 ThI3: -79 ± 4 kcal/mol, or -39 per I
2 ThI3 + I2 → 2 ThI4: -68 ± 5 kcal/mol, or -34 per I


## Ti selenides (±0.03 eV per atom of the compound)

compound,Se per Ti,formation energy per Ti (eV),formation energy per Se (eV)
Ti9Se2,0.22,−0.62,−2.80
Ti8Se3,0.38,−1.08,−2.87
Ti2Se,0.50,−1.43,−2.85
Ti5Se4,0.80,−2.14,−2.68
TiSe,1.00,−2.61,−2.61
Ti3Se4,1.33,−3.15,−2.36
Ti2Se3,1.50,−3.34,−2.22
TiSe2,2.00,−3.69,−1.84

8 Ti9Se2 + 11 Se → 9 Ti8Se3: −32.63 ± 1.5 eV, or −2.97 per Se
Ti8Se3 + Se -> 4 Ti2Se: −2.82 ± 0.5 eV, or −2.82 per Se
5 Ti2Se + 3 Se → 2 Ti5Se4: −7.14 ± 0.7 eV, or −2.38 per Se
Ti5Se4 + Se -> 5 TiSe: −2.35 ± 0.4 eV, or −2.35 per Se
3 TiSe + Se → Ti3Se4: −1.63 ± 0.3 eV, or −1.63 per Se
Ti2Se3 + Se → 2 TiSe2: −0.70 ± 0.2 eV, or −0.70 per Se


## Ti sulfides (±0.7 kcal/mol per atom of the compound)

- Ti8S3: S per Ti 0.38, formation energy per Ti -31 kcal/mol, formation energy per S -82 kcal/mol
- Ti2S: S per Ti 0.50, formation energy per Ti -41 kcal/mol, formation energy per S -82 kcal/mol
- Ti2S3: S per Ti 1.50, formation energy per Ti -91 kcal/mol, formation energy per S -61 kcal/mol
- Ti5S8: S per Ti 1.60, formation energy per Ti -93 kcal/mol, formation energy per S -58 kcal/mol
- TiS2: S per Ti 2.00, formation energy per Ti -98 kcal/mol, formation energy per S -49 kcal/mol
- TiS3: S per Ti 3.00, formation energy per Ti -102 kcal/mol, formation energy per S -34 kcal/mol

Ti8S3 + S → 4 Ti2S: -83 ± 9 kcal/mol, or -83 per S
Ti2S + 2 S -> Ti2S3: -100 ± 4 kcal/mol, or -50 per S
5 Ti2S3 + S → 2 Ti5S8: -19 ± 20 kcal/mol, or -19 per S
Ti5S8 + 2 S → 5 TiS2: -25 ± 12 kcal/mol, or -12 per S